## Relaxed crystal structure (computed, from a machine-learned potential, ±1.2 kcal/mol per atom)

### NaMg6Ga
Space group Amm2 (No. 38), 16 atoms in the conventional cell
Cell: a = 5.108 Å, b = 6.372 Å, c = 11.036 Å
Na ×2 at 0.0000 0.5000 0.6661; neighbours 10 Mg at 3.16–3.20 Å, 2 Ga at 3.19 Å
Mg ×4 at 0.0000 0.7481 0.9155; neighbours 8 Mg at 3.13–3.21 Å, 2 Ga at 3.15–3.22 Å, 2 Na at 3.17–3.20 Å
Mg ×4 at 0.5000 0.7432 0.0854; neighbours 8 Mg at 3.10–3.27 Å, 2 Ga at 3.11 Å, 2 Na at 3.16 Å
Mg ×2 at 0.5000 0.5000 0.8370; neighbours 10 Mg at 3.13–3.22 Å, 2 Na at 3.18 Å
Mg ×2 at 0.5000 0.5000 0.3329; neighbours 10 Mg at 3.14–3.23 Å, 2 Ga at 3.17 Å
Ga ×2 at 0.0000 0.5000 0.1623; neighbours 10 Mg at 3.11–3.22 Å, 2 Na at 3.19 Å
Volume 179.6 Å³ per formula unit, formation energy 4 kcal/mol